## Relaxed crystal structure (computed, ±0.03 eV per atom)

### BaCdS2
Space group Pnma (No. 62), 16 atoms in the conventional cell
Cell: a = 7.222 Å, b = 4.155 Å, c = 13.842 Å
Ba ×4; neighbours 7 S at 3.13–3.28 Å
Cd ×4; neighbours 4 S at 2.48–2.87 Å
S ×4; neighbours 2 Cd at 2.54 Å, 3 Ba at 3.25–3.28 Å
S ×4; neighbours 2 Cd at 2.48–2.87 Å, 4 Ba at 3.13 Å
Volume 103.8 Å³ per formula unit, formation energy -6.52 eV per formula unit

* * *

## BaMg6Cd polymorphs (±7 meV/atom)

a) Pmc2_1, 221.0 Å³ per formula unit, relative energy 42 meV/atom
   Ba: 14 Mg at 3.41–4.25 Å, 2 Cd at 3.47 Å, 2 Ba at 4.94 Å
   Mg: 6 to 8 Mg at 3.02–3.51 Å, 0 to 2 Cd at 3.00–3.40 Å, 2 to 4 Ba at 3.41–4.25 Å
   Cd: 8 Mg at 3.00–3.40 Å, 2 Ba at 3.47 Å

b) Pm, 217.2 Å³ per formula unit, relative energy 0 meV/atom
   Ba: 2 Cd at 3.43–3.72 Å, 14 Mg at 3.54–4.41 Å, 2 Ba at 5.06 Å
   Mg: 0 to 2 Cd at 2.93–3.39 Å, 4 to 8 Mg at 2.99–3.51 Å, 2 to 4 Ba at 3.54–4.41 Å
   Cd: 7 Mg at 2.93–3.39 Å, 2 Ba at 3.43–3.72 Å

* * *

## BaMg6CdO8 polymorphs

a) P1, 207.5 Å³ per formula unit, relative energy 120 meV/atom; a = 4.116 Å, b = 4.116 Å, c = 12.247 Å, α = 90.4 °, β = 90.1 °, γ = 90.0 °
   Ba: 5 O at 2.50–2.74 Å
   Mg: 5 O at 2.00–2.13 Å
   Cd: 5 O at 2.19–2.22 Å
   O: 3 to 5 Mg at 2.00–2.13 Å, 0 to 2 Ba at 2.50–2.74 Å, 0 to 2 Cd at 2.19–2.22 Å

b) Pm, 199.5 Å³ per formula unit, relative energy 0 meV/atom; a = 3.504 Å, b = 4.222 Å, c = 13.594 Å, β = 97.3 °
   Ba: 8 O at 2.73–2.89 Å
   Mg: 5 O at 1.97–2.11 Å
   Cd: 4 O at 2.12–2.23 Å
   O: 1 to 5 Mg at 1.97–2.11 Å, 0 to 4 Ba at 2.73–2.89 Å, 0 to 2 Cd at 2.12–2.23 Å

* * *

## BaCd3 polymorphs (±3 kJ/mol)

a) Cmcm, 120.1 Å³ per formula unit, relative energy 0.0 kJ/mol
   Ba: 12 Cd at 3.53–3.77 Å, 8 Ba at 4.92–5.01 Å
   Cd: 6 Cd at 3.06–3.11 Å, 4 Ba at 3.54–3.75 Å
   Cd: 6 Cd at 3.06–3.11 Å, 4 Ba at 3.53–3.77 Å
b) P6_3/mmc, 120.2 Å³ per formula unit, relative energy 0.0 kJ/mol
   Ba: 12 Cd at 3.54–3.75 Å, 8 Ba at 4.97 Å
   Cd: 6 Cd at 3.07–3.11 Å, 4 Ba at 3.54–3.75 Å

* * *

## Cd2Bi6O11 polymorphs (±3 kcal/mol)

A) P1, 303.5 Å³ per formula unit, relative energy 28.3 kcal/mol; a = 3.594 Å, b = 3.644 Å, c = 23.174 Å, α = 90.1 °, β = 90.2 °, γ = 90.2 °
   Cd: 4 O at 2.17–2.26 Å
   Bi: 4 to 6 O at 2.09–2.85 Å
   O: 0 to 4 Bi at 2.09–2.85 Å, 0 to 4 Cd at 2.17–2.26 Å
B) P1, 315.1 Å³ per formula unit, relative energy 0.0 kcal/mol; a = 7.259 Å, b = 7.453 Å, c = 12.125 Å, α = 83.0 °, β = 86.0 °, γ = 75.6 °
   Cd: 4 to 6 O at 2.10–2.60 Å
   Bi: 4 to 6 O at 2.05–2.92 Å
   O: 1 to 4 Bi at 2.05–2.92 Å, 0 to 2 Cd at 2.10–2.60 Å

* * *

## Li2CdBi polymorphs (±7 meV/atom)

1) Fm-3m, 80.2 Å³ per formula unit, relative energy 0 meV/atom; a = 6.847 Å
   Li (0.750, 0.250, 0.250): 4 Bi at 2.96 Å, 4 Cd at 2.96 Å
   Cd (0.000, 0.500, 0.000): 8 Li at 2.96 Å, 6 Bi at 3.42 Å
   Bi (0.000, 0.000, 0.000): 8 Li at 2.96 Å, 6 Cd at 3.42 Å

2) Fmmm, 80.3 Å³ per formula unit, relative energy 0 meV/atom; a = 6.777 Å, b = 6.842 Å, c = 6.923 Å
   Li (0.250, 0.250, 0.750): 4 Bi at 2.97 Å, 4 Cd at 2.97 Å
   Cd (0.000, 0.500, 0.500): 8 Li at 2.97 Å, 6 Bi at 3.39–3.46 Å
   Bi (0.000, 0.000, 0.500): 8 Li at 2.97 Å, 6 Cd at 3.39–3.46 Å